# Crystal structures (calculated, from a machine-learned potential, ±0.7 kcal/mol per atom)

KAgP2O6
Space group P2_1/c (No. 14), 40 atoms in the conventional cell
Cell: a = 5.970 Å, b = 13.098 Å, c = 7.450 Å, β = 94.48 °
K ×4 at 0.2966 0.3278 0.2301; neighbours 9 O at 2.67–3.53 Å
Ag ×4 at 0.1869 0.4731 0.8053; neighbours 5 O at 2.30–2.59 Å
P ×4 at 0.8492 0.1749 0.9926; neighbours 4 O at 1.48–1.61 Å
P ×4 at 0.6857 0.1308 0.3479; neighbours 4 O at 1.48–1.60 Å
O ×4 at 0.3244 0.8278 0.8546; neighbours 2 P at 1.60 Å, 1 K at 3.15 Å
O ×4 at 0.4588 0.3489 0.9085; neighbours 1 P at 1.48 Å, 1 Ag at 2.38 Å, 2 K at 2.67–2.80 Å
O ×4 at 0.1338 0.7957 0.5465; neighbours 2 P at 1.60 Å, 1 K at 3.19 Å
O ×4 at 0.2626 0.8746 0.1694; neighbours 1 P at 1.48 Å, 1 Ag at 2.30 Å, 2 K at 2.75–3.53 Å
O ×4 at 0.0794 0.1460 0.0631; neighbours 1 P at 1.48 Å, 1 Ag at 2.43 Å, 2 K at 2.91–2.94 Å
O ×4 at 0.7837 0.4735 0.8595; neighbours 1 P at 1.49 Å, 2 Ag at 2.47–2.59 Å, 1 K at 2.72 Å
Volume 145.2 Å³ per formula unit, formation energy -507 kcal/mol

---

KAgV2O6
Space group C2/c (No. 15), 40 atoms in the conventional cell
Cell: a = 10.697 Å, b = 9.980 Å, c = 5.759 Å, β = 102.79 °
K ×4 at 0.5000 0.3085 0.7500; neighbours 8 O at 2.68–2.90 Å
V ×8 at 0.2122 0.0873 0.7733; neighbours 4 O at 1.64–1.81 Å
Ag ×4 at 0.5000 0.9061 0.7500; neighbours 6 O at 2.40–2.47 Å
O ×8 at 0.8478 0.9824 0.9832; neighbours 2 V at 1.81 Å, 2 K at 2.87–2.90 Å
O ×8 at 0.3707 0.0907 0.8374; neighbours 1 V at 1.65 Å, 2 Ag at 2.42–2.47 Å, 1 K at 2.68 Å
O ×8 at 0.6549 0.7387 0.7088; neighbours 1 V at 1.64 Å, 1 Ag at 2.40 Å, 1 K at 2.83 Å
Volume 149.9 Å³ per formula unit, formation energy -484 kcal/mol